Relaxed crystal structure (computed, from a machine-learned potential, ±3 kJ/mol per atom)

FeSbCl8O8
Space group P1 (No. 1), 18 atoms in the conventional cell
Cell: a = 6.272 Å, b = 7.066 Å, c = 9.344 Å, α = 89.53 °, β = 81.59 °, γ = 76.36 °
Fe ×1 at 0.9635 0.8702 0.9443
Sb ×1 at 0.4793 0.5106 0.5119
Cl ×1 at 0.1004 0.8388 0.1359
Cl ×1 at 0.6218 0.9691 0.0034
Cl ×1 at 0.1252 0.7090 0.5071
Cl ×1 at 0.8320 0.3127 0.5189
Cl ×1 at 0.3293 0.3160 0.6930
Cl ×1 at 0.6260 0.7027 0.3283
Cl ×1 at 0.5337 0.7241 0.6941
Cl ×1 at 0.4265 0.3009 0.3270
O ×1 at 0.0582 0.0239 0.8450
O ×1 at 0.9960 0.3392 0.1448
O ×1 at 0.0124 0.6636 0.8651
O ×1 at 0.1572 0.3151 0.0527
O ×1 at 0.5701 0.4897 0.9985
O ×1 at 0.3130 0.0803 0.5095
O ×1 at 0.7110 0.3898 0.9105
O ×1 at 0.6444 0.9442 0.5102
Volume 398.0 Å³ per formula unit, formation energy -154 kJ/mol


Relaxed crystal structures (±0.03 eV per atom)

### Sr4Fe3ClO8
Space group P4/mmm (No. 123), 16 atoms in the conventional cell
Cell: a = 3.896 Å, c = 15.353 Å
Sr ×2 at 0.0000 0.0000 0.6151; neighbours 12 O at 2.63–3.26 Å
Sr ×2 at 0.0000 0.0000 0.1279; neighbours 4 O at 2.36 Å, 4 Cl at 3.38 Å
Fe ×2 at 0.5000 0.5000 0.7530; neighbours 5 O at 1.82–2.01 Å
Fe ×1 at 0.5000 0.5000 0.5000; neighbours 6 O at 1.95–2.06 Å
Cl ×1 at 0.5000 0.5000 0.0000; neighbours 8 Sr at 3.38 Å
O ×2 at 0.5000 0.0000 0.5000; neighbours 2 Fe at 1.95 Å, 4 Sr at 2.63 Å
O ×2 at 0.5000 0.5000 0.6345; neighbours 2 Fe at 1.82–2.06 Å, 4 Sr at 2.77 Å
O ×4 at 0.0000 0.5000 0.7853; neighbours 2 Fe at 2.01 Å, 4 Sr at 2.36–3.26 Å
Volume 233.1 Å³ per formula unit, formation energy -39.76 eV per formula unit

### FeTe3ClO7
Space group P2_1/c (No. 14), 48 atoms in the conventional cell
Cell: a = 10.702 Å, b = 7.325 Å, c = 10.808 Å, β = 111.01 °
Fe ×4 at 0.3817 0.3692 0.9103; neighbours 5 O at 1.85–2.01 Å
Te ×4 at 0.3986 0.0067 0.7326; neighbours 4 O at 1.89–2.11 Å
Te ×4 at 0.2557 0.4757 0.5638; neighbours 4 O at 1.87–2.41 Å
Te ×4 at 0.1170 0.6011 0.9174; neighbours 3 O at 1.86–1.92 Å
Cl ×4 at 0.0064 0.2174 0.8816
O ×4 at 0.4574 0.0051 0.5874; neighbours 1 Te at 1.89 Å, 2 Fe at 1.98–2.01 Å
O ×4 at 0.3648 0.2589 0.7360; neighbours 2 Te at 1.89–2.41 Å, 1 Fe at 2.00 Å
O ×4 at 0.4078 0.6102 0.6666; neighbours 2 Te at 1.89–2.11 Å
O ×4 at 0.3488 0.1402 0.9694; neighbours 1 Te at 1.87 Å, 1 Fe at 1.87 Å
O ×4 at 0.2249 0.5005 0.8330; neighbours 1 Fe at 1.85 Å, 1 Te at 1.86 Å
O ×4 at 0.2095 0.8290 0.9328; neighbours 2 Te at 1.92–1.95 Å
O ×4 at 0.2107 0.5065 0.0882; neighbours 2 Te at 1.89–2.06 Å
Volume 197.7 Å³ per formula unit, formation energy -14.63 eV per formula unit

### Fe2Te4ClO12
Space group P1 (No. 1), 19 atoms in the conventional cell
Cell: a = 5.173 Å, b = 6.536 Å, c = 8.979 Å, α = 70.34 °, β = 89.72 °, γ = 72.16 °
Fe ×1 at 0.2978 0.9207 0.4378; neighbours 6 O at 1.90–2.13 Å
Fe ×1 at 0.7294 0.0742 0.5700; neighbours 6 O at 1.93–2.07 Å
Te ×1 at 0.7078 0.1283 0.1634; neighbours 4 O at 1.85–2.27 Å
Te ×1 at 0.2964 0.8966 0.8398; neighbours 3 O at 1.85–1.94 Å
Te ×1 at 0.1794 0.5161 0.3064; neighbours 4 O at 1.84–1.99 Å
Te ×1 at 0.7772 0.4622 0.7208; neighbours 4 O at 1.79–1.94 Å, 1 Cl at 2.42 Å
Cl ×1 at 0.9476 0.5642 0.9264; neighbours 1 Te at 2.42 Å
O ×1 at 0.9582 0.8257 0.1576; neighbours 2 Te at 1.99–2.02 Å
O ×1 at 0.0334 0.1711 0.8547; neighbours 2 Te at 1.94 Å
O ×1 at 0.8969 0.0899 0.3578; neighbours 1 Te at 1.91 Å, 2 Fe at 2.03–2.07 Å
O ×1 at 0.1270 0.9128 0.6484; neighbours 1 Te at 1.89 Å, 2 Fe at 2.01–2.08 Å
O ×1 at 0.4522 0.4742 0.1731; neighbours 2 Te at 1.86–2.27 Å
O ×1 at 0.4697 0.4712 0.8152; neighbours 1 Te at 1.79 Å
O ×1 at 0.4336 0.0024 0.2314; neighbours 1 Te at 1.85 Å, 1 Fe at 1.94 Å
O ×1 at 0.5571 0.0357 0.7640; neighbours 1 Te at 1.85 Å, 1 Fe at 1.93 Å
O ×1 at 0.8067 0.3576 0.5527; neighbours 1 Te at 1.84 Å, 1 Fe at 1.97 Å
O ×1 at 0.2737 0.6306 0.4518; neighbours 1 Te at 1.84 Å, 1 Fe at 1.90 Å
O ×1 at 0.3688 0.1992 0.4543; neighbours 2 Fe at 1.93–2.02 Å, 1 Te at 1.98 Å
O ×1 at 0.6872 0.7673 0.5744; neighbours 1 Te at 1.90 Å, 2 Fe at 2.07–2.13 Å
Volume 270.5 Å³ per formula unit, formation energy -20.00 eV per formula unit

### Fe5Te6Cl2O18
Space group P-1 (No. 2), 31 atoms in the conventional cell
Cell: a = 4.868 Å, b = 9.236 Å, c = 10.275 Å, α = 74.82 °, β = 89.70 °, γ = 75.39 °
Fe ×2 at 0.7053 0.5849 0.9531; neighbours 6 O at 1.97–2.05 Å
Fe ×2 at 0.4804 0.0884 0.2031; neighbours 6 O at 1.99–2.30 Å
Fe ×1 at 0.0000 0.0000 0.5000; neighbours 6 O at 1.94–2.10 Å
Te ×2 at 0.8263 0.3496 0.3010; neighbours 4 O at 1.90–2.42 Å
Te ×2 at 0.0806 0.8020 0.0704; neighbours 3 O at 1.88–1.94 Å
Te ×2 at 0.5982 0.7668 0.3874; neighbours 3 O at 1.87–1.92 Å
Cl ×2 at 0.2489 0.5536 0.3687
O ×2 at 0.5466 0.2901 0.2144; neighbours 1 Te at 1.90 Å, 2 Fe at 2.00–2.02 Å
O ×2 at 0.1079 0.1570 0.3323; neighbours 1 Te at 1.90 Å, 2 Fe at 2.10–2.30 Å
O ×2 at 0.3629 0.6182 0.0560; neighbours 1 Te at 1.94 Å, 2 Fe at 1.97–2.01 Å
O ×2 at 0.7826 0.0611 0.0671; neighbours 1 Te at 1.88 Å, 1 Fe at 2.04 Å
O ×2 at 0.2686 0.0505 0.6277; neighbours 1 Te at 1.92 Å, 2 Fe at 2.06–2.07 Å
O ×2 at 0.4123 0.8800 0.2172; neighbours 1 Te at 1.88 Å, 1 Fe at 2.00 Å
O ×2 at 0.9330 0.4682 0.1330; neighbours 1 Te at 1.93 Å, 2 Fe at 1.97–2.05 Å
O ×2 at 0.3058 0.8184 0.4990; neighbours 2 Te at 1.87–2.42 Å, 1 Fe at 1.94 Å
O ×2 at 0.2043 0.2172 0.0486; neighbours 1 Te at 1.93 Å, 2 Fe at 1.98 Å
Volume 430.5 Å³ per formula unit, formation energy -41.52 eV per formula unit

### YFeCl2O3
Space group C2/m (No. 12), 28 atoms in the conventional cell
Cell: a = 17.038 Å, b = 3.432 Å, c = 11.071 Å, β = 129.92 °
Y ×4 at 0.6064 0.0000 0.8549; neighbours 7 O at 2.27–2.42 Å, 2 Cl at 2.94–2.98 Å
Fe ×2 at 0.0000 0.0000 0.0000; neighbours 2 O at 1.75 Å, 4 Cl at 2.42 Å
Fe ×2 at 0.5000 0.5000 0.5000; neighbours 2 O at 1.75 Å, 4 Cl at 2.42 Å
Cl ×4 at 0.4108 0.0000 0.7994; neighbours 2 Fe at 2.42 Å, 1 Y at 2.98 Å
Cl ×4 at 0.6301 0.0000 0.6146; neighbours 2 Fe at 2.42 Å, 1 Y at 2.94 Å
O ×4 at 0.5169 0.5000 0.6735; neighbours 1 Fe at 1.75 Å, 2 Y at 2.32 Å
O ×4 at 0.7282 0.5000 0.9181; neighbours 3 Y at 2.27–2.42 Å
O ×4 at 0.5934 0.5000 0.9792; neighbours 1 Fe at 1.75 Å, 2 Y at 2.30 Å
Volume 124.1 Å³ per formula unit, formation energy -12.48 eV per formula unit

### Rb3FeCl5
Space group I4/mcm (No. 140), 36 atoms in the conventional cell
Cell: a = 8.611 Å, c = 14.353 Å
Rb ×4 at 0.5000 0.5000 0.2500; neighbours 10 Cl at 3.58 Å
Rb ×8 at 0.1599 0.6599 0.0000; neighbours 8 Cl at 3.19–3.43 Å
Fe ×4 at 0.5000 0.0000 0.2500; neighbours 4 Cl at 2.30 Å
Cl ×16 at 0.6482 0.1482 0.1511; neighbours 1 Fe at 2.30 Å, 5 Rb at 3.19–3.58 Å
Cl ×4 at 0.5000 0.5000 0.0000; neighbours 6 Rb at 3.24–3.59 Å
Volume 266.1 Å³ per formula unit, formation energy -17.37 eV per formula unit
Same arrangement of atoms: Cs3MnBr5, Rb3CoCl5, Sr3SiO5, Ba3TiS5